# CaAl12O19 polymorphs (calculated, ±20 kJ/mol)

A) P6_3/mmc, 289.1 Å³ per formula unit, energy above the lowest 0.6 kJ/mol; a = 5.543 Å, c = 21.732 Å
   Ca: 12 O at 2.69–2.78 Å
   Al: 4 to 6 O at 1.74–2.17 Å
   O: 3 to 4 Al at 1.74–2.17 Å, 0 to 2 Ca at 2.69–2.78 Å
B) P6_3mc, 289.7 Å³ per formula unit, energy above the lowest 0.0 kJ/mol; a = 5.540 Å, c = 21.797 Å
   Ca: 12 O at 2.63–2.77 Å
   Al: 4 to 6 O at 1.75–2.00 Å
   O: 3 to 4 Al at 1.75–2.00 Å, 0 to 2 Ca at 2.63–2.77 Å


# CaAl2H4Si2O10 polymorphs (±12 kJ/mol)

1) Pnma, 166.7 Å³ per formula unit, relative energy 2.6 kJ/mol; a = 13.058 Å, b = 5.838 Å, c = 8.745 Å
   Ca: 8 O at 2.37–2.99 Å
   Al: 6 O at 1.86–1.97 Å
   Si: 4 O at 1.61–1.65 Å
   H: 1 O at 0.96–0.99 Å
   O: 0 to 2 Si at 1.61–1.65 Å, 0 to 1 Ca at 2.37–2.99 Å, 0 to 2 Al at 1.86–1.97 Å, 0 to 2 H at 0.96–0.99 Å

2) Cmcm, 166.9 Å³ per formula unit, relative energy 3.7 kJ/mol; a = 5.803 Å, b = 8.788 Å, c = 13.093 Å
   Ca: 8 O at 2.37–2.97 Å
   Al: 6 O at 1.86–1.94 Å
   Si: 4 O at 1.61–1.65 Å
   H: 1 O at 0.96 Å
   O: 0 to 2 Si at 1.61–1.65 Å, 0 to 1 Ca at 2.37–2.97 Å, 0 to 2 Al at 1.86–1.94 Å, 0 to 2 H at 0.96 Å

3) P2_1, 189.9 Å³ per formula unit, relative energy 268.5 kJ/mol; a = 5.084 Å, b = 13.745 Å, c = 5.865 Å, β = 112.0 °
   Ca: 7 O at 2.31–2.82 Å
   Al: 6 O at 1.91–1.95 Å
   Si: 4 O at 1.60–1.65 Å
   H: 1 O at 0.96–0.99 Å
   O: 0 to 2 Si at 1.60–1.65 Å, 0 to 2 Ca at 2.31–2.82 Å, 0 to 2 Al at 1.91–1.95 Å, 0 to 2 H at 0.96–0.99 Å

4) P1, 189.4 Å³ per formula unit, relative energy 278.1 kJ/mol; a = 5.467 Å, b = 5.546 Å, c = 13.772 Å, α = 89.6 °, β = 89.3 °, γ = 65.1 °
   Ca: 6 O at 2.29–2.56 Å
   Al: 6 O at 1.91–2.00 Å
   Si: 4 O at 1.61–1.65 Å
   H: 1 O at 0.96–0.99 Å
   O: 0 to 2 Si at 1.61–1.65 Å, 0 to 1 Ca at 2.29–2.56 Å, 0 to 2 Al at 1.91–2.00 Å, 0 to 2 H at 0.96–0.99 Å

5) Pna2_1, 166.3 Å³ per formula unit, relative energy 0.0 kJ/mol; a = 13.040 Å, b = 8.730 Å, c = 5.845 Å
   Ca: 8 O at 2.34–2.99 Å
   Al: 6 O at 1.86–1.98 Å
   Si: 4 O at 1.61–1.65 Å
   H: 1 O at 0.96–1.00 Å
   O: 0 to 2 Si at 1.61–1.65 Å, 0 to 2 Al at 1.86–1.98 Å, 0 to 1 Ca at 2.34–2.99 Å, 0 to 2 H at 0.96–1.00 Å


# CaAl2O12 polymorphs (±2 kcal/mol)

1) P1, 230.1 Å³ per formula unit, relative energy 16.3 kcal/mol
   Ca: 6 to 10 O at 2.19–3.15 Å
   Al: 4 to 5 O at 1.70–1.95 Å
   O: 0 to 2 O at 1.20–1.58 Å, 0 to 3 Al at 1.70–1.95 Å, 0 to 3 Ca at 2.19–3.15 Å
2) P1, 186.1 Å³ per formula unit, relative energy 0.0 kcal/mol
   Ca: 7 to 9 O at 2.19–3.10 Å
   Al: 4 to 7 O at 1.67–2.27 Å
   O: 0 to 2 O at 1.20–1.56 Å, 0 to 2 Al at 1.67–2.27 Å, 0 to 2 Ca at 2.19–3.10 Å